## Crystal structures (computed, machine-learned potential, ±3 kJ/mol per atom)

### Li8Mn7FeP12O48
Space group P1 (No. 1), 76 atoms in the conventional cell
Cell: a = 8.268 Å, b = 8.625 Å, c = 11.562 Å, α = 89.75 °, β = 89.62 °, γ = 89.07 °
Li: neighbours 4 O at 1.87–2.10 Å
Mn: neighbours 6 O at 1.81–2.13 Å
Fe: neighbours 6 O at 1.89–2.06 Å
P: neighbours 4 O at 1.50–1.56 Å
O: neighbours 1 P at 1.50–1.56 Å, 0 to 1 Mn at 1.81–2.13 Å, 0 to 1 Li at 1.87–2.10 Å, 0 to 1 Fe at 1.89–2.06 Å
Volume 824.3 Å³ per formula unit, formation energy −17337 kJ/mol

---

### LiMn2Fe2P4O16
Space group P1 (No. 1), 25 atoms in the conventional cell
Cell: a = 4.760 Å, b = 5.881 Å, c = 9.868 Å, α = 90.00 °, β = 92.03 °, γ = 90.21 °
Li ×1 at 0.0111 0.0264 0.0001; neighbours 6 O at 2.00–2.28 Å
Mn ×1 at 0.5574 0.7556 0.2199; neighbours 6 O at 1.84–2.22 Å
Mn ×1 at 0.0572 0.2576 0.2819; neighbours 6 O at 2.04–2.32 Å
Fe ×1 at 0.9547 0.7574 0.7161; neighbours 6 O at 1.88–2.19 Å
Fe ×1 at 0.4652 0.2633 0.7698; neighbours 6 O at 1.88–2.12 Å
P ×1 at 0.5852 0.2616 0.0877; neighbours 4 O at 1.50–1.56 Å
P ×1 at 0.1154 0.7569 0.4000; neighbours 4 O at 1.53–1.54 Å
P ×1 at 0.8936 0.2575 0.5935; neighbours 4 O at 1.48–1.58 Å
P ×1 at 0.4161 0.7601 0.9032; neighbours 4 O at 1.51–1.57 Å
O ×1 at 0.3349 0.7627 0.0516; neighbours 1 P at 1.53 Å, 1 Mn at 1.94 Å, 1 Li at 2.24 Å
O ×1 at 0.2708 0.2469 0.0952; neighbours 1 P at 1.50 Å, 1 Li at 2.00 Å, 1 Mn at 2.14 Å
O ×1 at 0.7415 0.0552 0.1544; neighbours 1 P at 1.56 Å, 1 Li at 2.03 Å, 2 Mn at 2.08–2.26 Å
O ×1 at 0.7183 0.4677 0.1630; neighbours 1 P at 1.54 Å, 2 Mn at 1.95–2.32 Å
O ×1 at 0.2591 0.5515 0.3377; neighbours 1 P at 1.53 Å, 2 Mn at 2.04–2.22 Å
O ×1 at 0.2662 0.9542 0.3288; neighbours 1 P at 1.54 Å, 2 Mn at 2.09–2.13 Å
O ×1 at 0.7970 0.7603 0.3707; neighbours 1 P at 1.53 Å, 1 Mn at 1.84 Å
O ×1 at 0.8120 0.2550 0.4473; neighbours 1 P at 1.48 Å, 1 Mn at 2.04 Å
O ×1 at 0.1541 0.7659 0.5546; neighbours 1 P at 1.53 Å, 1 Fe at 1.88 Å
O ×1 at 0.2089 0.2585 0.6203; neighbours 1 P at 1.51 Å, 1 Fe at 1.88 Å
O ×1 at 0.7554 0.0568 0.6741; neighbours 1 P at 1.58 Å, 2 Fe at 2.04–2.09 Å
O ×1 at 0.7582 0.4626 0.6718; neighbours 1 P at 1.58 Å, 2 Fe at 2.01–2.08 Å
O ×1 at 0.2732 0.5601 0.8246; neighbours 1 P at 1.55 Å, 2 Fe at 2.05–2.16 Å
O ×1 at 0.2569 0.9653 0.8336; neighbours 1 P at 1.57 Å, 1 Li at 2.08 Å, 2 Fe at 2.12–2.19 Å
O ×1 at 0.7305 0.7710 0.8856; neighbours 1 P at 1.51 Å, 1 Fe at 2.02 Å, 1 Li at 2.28 Å
O ×1 at 0.6776 0.2600 0.9397; neighbours 1 P at 1.54 Å, 1 Fe at 1.93 Å, 1 Li at 2.17 Å
Volume 276.0 Å³ per formula unit, formation energy −5636 kJ/mol